# Crystal structure (computed, ±0.05 eV per atom)

### Y2FeC4
Space group Ibam (No. 72), 28 atoms in the conventional cell
Cell: a = 7.489 Å, b = 9.529 Å, c = 5.037 Å
Y ×8 at 0.3438 0.3548 0.0000; neighbours 9 C at 2.38–2.91 Å, 4 Fe at 3.18–3.79 Å, 9 Y at 3.44–4.24 Å
Fe ×4 at 0.5000 0.0000 0.2500; neighbours 4 C at 1.93 Å, 2 Fe at 2.52 Å, 8 Y at 3.18–3.79 Å
C ×8 at 0.6611 0.6283 0.5000; neighbours 1 C at 1.37 Å, 5 Y at 2.38–2.61 Å
C ×8 at 0.8322 0.5787 0.5000; neighbours 1 C at 1.37 Å, 2 Fe at 1.93 Å, 4 Y at 2.51–2.91 Å
Volume 89.9 Å³ per formula unit, formation energy -2.64 eV per formula unit